## Mn21O40 polymorphs (computed, ±40 kJ/mol)

a) P1, 661.4 Å³ per formula unit, relative energy 18.2 kJ/mol; a = 8.133 Å, b = 9.854 Å, c = 9.882 Å, α = 80.6 °, β = 66.0 °, γ = 66.1 °
   Mn: 4 to 6 O at 1.86–2.11 Å, 0 to 2 Mn at 2.79–2.82 Å
   O: 3 to 4 Mn at 1.86–2.11 Å

b) C2, 659.1 Å³ per formula unit, relative energy 0.0 kJ/mol; a = 8.049 Å, b = 8.122 Å, c = 20.545 Å, β = 101.0 °
   Mn: 4 to 6 O at 1.86–2.06 Å, 0 to 1 Mn at 2.77 Å
   O: 3 to 4 Mn at 1.86–2.06 Å


## Mn2AlO4 polymorphs (±1.1 kcal/mol)

1) C2/c, 72.5 Å³ per formula unit, relative energy 1.4 kcal/mol
   Mn: 6 O at 1.93–2.27 Å
   Mn: 6 O at 2.10–2.18 Å
   Al: 4 O at 1.80 Å
   O: 1 Al at 1.80 Å, 3 Mn at 1.95–2.27 Å
   O: 1 Al at 1.80 Å, 3 Mn at 1.93–2.18 Å
2) C2/c, 67.5 Å³ per formula unit, relative energy 46.9 kcal/mol
   Mn: 4 O at 1.88–1.98 Å, 2 Mn at 2.64 Å
   Mn: 4 O at 1.90 Å, 2 Mn at 2.57 Å
   Al: 6 O at 1.89–2.06 Å
   O: 2 Mn at 1.88–1.90 Å, 1 Al at 1.89 Å
   O: 2 Mn at 1.90–1.98 Å, 2 Al at 1.93–2.06 Å
3) P2_1/c, 77.5 Å³ per formula unit, relative energy 0.0 kcal/mol
   Mn: 6 O at 1.93–2.24 Å
   Mn: 6 O at 1.94–2.25 Å
   Mn: 6 O at 2.11–2.39 Å
   Al: 4 O at 1.73–1.79 Å
   O: 1 Al at 1.79 Å, 3 Mn at 1.93–2.25 Å
   O: 1 Al at 1.73 Å, 3 Mn at 1.95–2.24 Å
   O: 1 Al at 1.77 Å, 3 Mn at 1.94–2.33 Å
   O: 1 Al at 1.77 Å, 3 Mn at 1.97–2.39 Å